## Relaxed crystal structure (calculated, from a machine-learned potential, ±0.03 eV per atom)

Li4Ni2Fe3Ti3O16
Space group P1 (No. 1), 28 atoms in the conventional cell
Cell: a = 5.758 Å, b = 5.789 Å, c = 9.494 Å, α = 90.22 °, β = 90.05 °, γ = 119.57 °
Li ×1 at 0.3398 0.6686 0.1099; neighbours 4 O at 1.93–1.99 Å
Li ×1 at 0.9817 0.9975 0.0024; neighbours 4 O at 1.74–1.95 Å
Li ×1 at 0.9804 0.9922 0.5009; neighbours 4 O at 1.73–1.93 Å
Li ×1 at 0.6756 0.3329 0.6067; neighbours 4 O at 1.90–1.97 Å
Ti ×1 at 0.1454 0.8032 0.7860; neighbours 6 O at 1.84–2.09 Å, 1 Ti at 2.87 Å
Ti ×1 at 0.1986 0.3361 0.7871; neighbours 6 O at 1.86–2.07 Å, 1 Ti at 2.87 Å
Ti ×1 at 0.3361 0.1740 0.2892; neighbours 6 O at 1.93–2.01 Å
Fe ×1 at 0.6651 0.8486 0.7822; neighbours 6 O at 1.82–2.10 Å
Fe ×1 at 0.8342 0.6618 0.2834; neighbours 6 O at 1.87–2.07 Å
Fe ×1 at 0.8265 0.1665 0.2856; neighbours 6 O at 1.85–1.92 Å
Ni ×1 at 0.3321 0.6695 0.5086; neighbours 6 O at 2.06–2.14 Å
Ni ×1 at 0.6675 0.3314 0.0125; neighbours 6 O at 2.04–2.12 Å
O ×1 at 0.1500 0.8346 0.3922; neighbours 1 Fe at 1.89 Å, 1 Li at 1.93 Å, 1 Ti at 1.98 Å, 1 Ni at 2.06 Å
O ×1 at 0.0387 0.5187 0.6651; neighbours 2 Ti at 1.84–2.07 Å, 1 Li at 1.90 Å, 1 Ni at 2.09 Å
O ×1 at 0.3127 0.6550 0.9012; neighbours 2 Ti at 1.92–1.95 Å, 1 Li at 1.99 Å, 1 Fe at 2.10 Å
O ×1 at 0.0251 0.0118 0.6820; neighbours 1 Li at 1.73 Å, 2 Ti at 1.91–1.93 Å, 1 Fe at 2.04 Å
O ×1 at 0.0036 0.0191 0.1848; neighbours 1 Li at 1.74 Å, 2 Fe at 1.88–2.03 Å, 1 Ti at 1.94 Å
O ×1 at 0.1495 0.3167 0.3959; neighbours 1 Li at 1.92 Å, 1 Fe at 1.92 Å, 1 Ti at 1.93 Å, 1 Ni at 2.07 Å
O ×1 at 0.4924 0.9667 0.6680; neighbours 1 Fe at 1.82 Å, 1 Li at 1.94 Å, 1 Ti at 2.07 Å, 1 Ni at 2.12 Å
O ×1 at 0.4996 0.5328 0.6672; neighbours 1 Ti at 1.91 Å, 1 Fe at 1.93 Å, 1 Li at 1.96 Å, 1 Ni at 2.14 Å
O ×1 at 0.3196 0.1577 0.9011; neighbours 2 Ti at 1.86–2.09 Å, 1 Li at 1.95 Å, 1 Ni at 2.04 Å
O ×1 at 0.6774 0.8413 0.3875; neighbours 1 Li at 1.86 Å, 2 Fe at 1.91–1.95 Å, 1 Ni at 2.08 Å
O ×1 at 0.5290 0.4894 0.1702; neighbours 1 Fe at 1.87 Å, 1 Li at 1.93 Å, 1 Ti at 1.97 Å, 1 Ni at 2.10 Å
O ×1 at 0.5304 0.0386 0.1694; neighbours 1 Fe at 1.85 Å, 1 Li at 1.94 Å, 1 Ti at 2.01 Å, 1 Ni at 2.10 Å
O ×1 at 0.6600 0.3145 0.3992; neighbours 2 Fe at 1.90–2.07 Å, 1 Ti at 1.93 Å, 1 Li at 1.97 Å
O ×1 at 0.8278 0.6833 0.8936; neighbours 1 Li at 1.89 Å, 1 Ti at 1.90 Å, 1 Fe at 1.95 Å, 1 Ni at 2.11 Å
O ×1 at 0.9652 0.4793 0.1717; neighbours 2 Fe at 1.89–1.92 Å, 1 Li at 1.97 Å, 1 Ni at 2.12 Å
O ×1 at 0.8332 0.1567 0.8888; neighbours 1 Fe at 1.85 Å, 1 Li at 1.88 Å, 1 Ni at 2.06 Å, 1 Ti at 2.07 Å
Volume 275.2 Å³ per formula unit, formation energy -59.86 eV per formula unit